# Relaxed crystal structures (computed, machine-learned potential, ±0.03 eV per atom)

Tl3PbBr5
Space group P4_1 (No. 76), 36 atoms in the conventional cell
Cell: a = 8.666 Å, c = 15.203 Å
Tl ×4 at 0.0025 0.8128 0.8018
Tl ×4 at 0.8803 0.6862 0.3834
Tl ×4 at 0.1801 0.3606 0.5671
Pb ×4 at 0.6976 0.5097 0.6461
Br ×4 at 0.3593 0.5167 0.7557
Br ×4 at 0.4907 0.8067 0.1041
Br ×4 at 0.6675 0.0129 0.3500
Br ×4 at 0.6515 0.8261 0.7241
Br ×4 at 0.9741 0.1760 0.7047
Volume 285.4 Å³ per formula unit, formation energy −7.96 eV per formula unit

---

Tl3PbBr5
Space group P2_12_12_1 (No. 19), 36 atoms in the conventional cell
Cell: a = 8.403 Å, b = 8.967 Å, c = 15.173 Å
Tl ×4 at 0.7781 0.2064 0.4460
Tl ×4 at 0.9177 0.6686 0.5223
Tl ×4 at 0.9379 0.5894 0.2127
Pb ×4 at 0.5741 0.9571 0.2048
Br ×4 at 0.7391 0.1576 0.8498
Br ×4 at 0.2725 0.7883 0.2749
Br ×4 at 0.9176 0.3521 0.6333
Br ×4 at 0.6030 0.0570 0.6106
Br ×4 at 0.0798 0.9983 0.5197
Volume 285.8 Å³ per formula unit, formation energy −8.03 eV per formula unit

---

Rb2PdBr6
Space group Fm-3m (No. 225), 36 atoms in the conventional cell
Cell: a = 10.267 Å
Rb ×8 at 0.2500 0.7500 0.7500
Pd ×4 at 0.5000 0.0000 0.5000
Br ×24 at 0.0000 0.7396 0.5000
Volume 270.5 Å³ per formula unit, formation energy −10.03 eV per formula unit

---

Pd4Te3Br4
Space group P-1 (No. 2), 22 atoms in the conventional cell
Cell: a = 8.377 Å, b = 8.426 Å, c = 8.607 Å, α = 82.58 °, β = 73.46 °, γ = 88.39 °
Te ×2 at 0.2729 0.1512 0.0230
Te ×2 at 0.4786 0.1896 0.2963
Te ×2 at 0.1372 0.3833 0.3113
Pd ×2 at 0.5761 0.2150 0.9871
Pd ×2 at 0.2066 0.4466 0.0052
Pd ×2 at 0.8167 0.9269 0.6627
Pd ×2 at 0.4223 0.4850 0.2996
Br ×2 at 0.2830 0.4637 0.6992
Br ×2 at 0.8694 0.2647 0.9849
Br ×2 at 0.6557 0.2201 0.6784
Br ×2 at 0.1102 0.0270 0.6501
Volume 288.7 Å³ per formula unit, formation energy −4.46 eV per formula unit

---

Tl3PdBr5
Space group Pbca (No. 61), 72 atoms in the conventional cell
Cell: a = 7.759 Å, b = 16.495 Å, c = 16.978 Å
Tl ×8 at 0.1240 0.5707 0.8023
Tl ×8 at 0.9087 0.6997 0.1454
Tl ×8 at 0.3967 0.5968 0.0850
Pd ×8 at 0.8122 0.6430 0.9284
Br ×8 at 0.0869 0.6998 0.9728
Br ×8 at 0.8000 0.5484 0.0384
Br ×8 at 0.8201 0.7299 0.8138
Br ×8 at 0.5293 0.5966 0.8859
Br ×8 at 0.8677 0.4315 0.7617
Volume 271.6 Å³ per formula unit, formation energy −6.45 eV per formula unit

---

PmBr3
Space group P6_3/mmc (No. 194), 8 atoms in the conventional cell
Cell: a = 9.586 Å, c = 3.861 Å
Pm ×2 at 0.6667 0.3333 0.2500
Br ×6 at 0.7947 0.2053 0.7500
Volume 153.6 Å³ per formula unit, formation energy −8.25 eV per formula unit

* * *

# Ternary bromides from AlBr3 and bromides of the alkali metals (±4 kJ/mol)

Na: reaction NaBr + AlBr3 → NaAlBr4; reaction energy per formula unit formed -33 kJ/mol; change in volume 3.3 %. K: reaction KBr + AlBr3 → KAlBr4; reaction energy per formula unit formed -57 kJ/mol; change in volume -0.4 %. Rb: reaction RbBr + AlBr3 → RbAlBr4; reaction energy per formula unit formed -65 kJ/mol; change in volume -0.4 %. Cs: reaction CsBr + AlBr3 → CsAlBr4; reaction energy per formula unit formed -79 kJ/mol; change in volume 6.4 %.

* * *

# Ternary bromides from NaBr and bromides of the lanthanides (±1.7 kcal/mol)

| element | reaction | energy per formula unit of product (kcal/mol) | change in volume (%) |
| --- | --- | --- | --- |
| Sm | SmBr3 + 3 NaBr ⟶ Na3SmBr6 | 5 | 13.7 |
| Gd | GdBr3 + 3 NaBr ⟶ Na3GdBr6 | 0 | 2.7 |
| Tb | TbBr3 + 3 NaBr ⟶ Na3TbBr6 | -7 | -5.1 |
| Dy | DyBr3 + 3 NaBr ⟶ Na3DyBr6 | -7 | -5.2 |
| Ho | HoBr3 + 3 NaBr ⟶ Na3HoBr6 | -8 | -5.4 |
| Tm | TmBr3 + 3 NaBr ⟶ Na3TmBr6 | -8 | -5.8 |
| Lu | LuBr3 + 3 NaBr ⟶ Na3LuBr6 | -9 | -6.4 |

* * *

# Isostructural GBr3, G = Pm, Tb, Dy, Ho, Tm and Lu, P6_3/mmc (No. 194) (±0.7 kcal/mol per atom)

| compound | a (Å) | c (Å) | volume per formula unit (Å³) | formation energy (kcal/mol) |
| --- | --- | --- | --- | --- |
| PmBr3 | 9.586 | 3.861 | 153.6 | -190 |
| TbBr3 | 9.639 | 3.759 | 151.2 | -187 |
| DyBr3 | 9.611 | 3.744 | 149.8 | -188 |
| HoBr3 | 9.604 | 3.726 | 148.8 | -188 |
| TmBr3 | 9.629 | 3.686 | 148.0 | -186 |
| LuBr3 | 9.673 | 3.638 | 147.4 | -184 |

* * *

# Mixtures of solids and their lowest-energy products at 0 K

SbBr3 + BeBr2: no products of lower energy found

LuBr3 + GaBr3: no products of lower energy found

* * *

EuBr3 + ScBr3: no products of lower energy found

SbBr3 + CaBr2: no products of lower energy found

* * *

# Ternary bromides from CsBr and bromides of group 12 (±6 kJ/mol)

element: Zn, Cd, Hg
reaction: ZnBr2 + 3 CsBr = Cs3ZnBr5, CdBr2 + 3 CsBr = Cs3CdBr5, HgBr2 + 3 CsBr = Cs3HgBr5
energy per formula unit of product (kJ/mol): -55, -23, -29

* * *

# Ternary bromides from FeBr3 and bromides of the alkali metals (±4 kJ/mol)

element,reaction,energy per formula unit of product (kJ/mol)
Li,LiBr + FeBr3 → LiFeBr4,4
Na,NaBr + FeBr3 → NaFeBr4,2
K,KBr + FeBr3 → KFeBr4,−25
Rb,RbBr + FeBr3 → RbFeBr4,−32
Cs,CsBr + FeBr3 → CsFeBr4,−44

* * *

# Relaxed crystal structures (±0.03 eV per atom)

### ZnHg3Se3Br2
Space group P1 (No. 1), 18 atoms in the conventional cell
Cell: a = 7.101 Å, b = 7.724 Å, c = 10.435 Å, α = 109.08 °, β = 95.18 °, γ = 95.21 °
Zn ×1 at 0.5263 0.5262 0.6602; neighbours 1 Br at 2.45 Å, 3 Se at 2.45–2.52 Å
Zn ×1 at 0.4709 0.4762 0.3383; neighbours 1 Br at 2.44 Å, 3 Se at 2.44–2.53 Å
Hg ×1 at 0.0025 0.9983 0.5015; neighbours 4 Se at 2.47–3.22 Å
Hg ×1 at 0.9956 0.4927 0.4977; neighbours 4 Se at 2.48–3.44 Å
Hg ×1 at 0.9997 0.5011 0.0015; neighbours 4 Br at 2.44–2.99 Å, 2 Se at 3.42 Å
Hg ×1 at 0.5027 0.0024 0.5017; neighbours 4 Se at 2.48–3.19 Å, 2 Br at 3.14–3.16 Å
Hg ×1 at 0.4991 0.4988 0.9990; neighbours 2 Se at 2.51 Å, 4 Br at 3.17–3.43 Å
Hg ×1 at 0.4980 0.9993 0.9990; neighbours 2 Se at 2.49 Å, 2 Br at 3.39 Å
Se ×1 at 0.2816 0.3289 0.4677; neighbours 2 Zn at 2.44–2.50 Å, 3 Hg at 2.48–3.22 Å
Se ×1 at 0.2632 0.9199 0.6374; neighbours 3 Hg at 2.47–3.44 Å
Se ×1 at 0.3551 0.6773 0.8613; neighbours 3 Hg at 2.49–3.42 Å, 1 Zn at 2.52 Å
Se ×1 at 0.7191 0.6695 0.5298; neighbours 2 Zn at 2.45–2.50 Å, 3 Hg at 2.48–3.20 Å
Se ×1 at 0.7443 0.0810 0.3656; neighbours 3 Hg at 2.47–3.29 Å
Se ×1 at 0.6418 0.3206 0.1375; neighbours 3 Hg at 2.49–3.42 Å, 1 Zn at 2.53 Å
Br ×1 at 0.0977 0.1934 0.9556; neighbours 3 Hg at 2.44–3.43 Å
Br ×1 at 0.8997 0.8078 0.0460; neighbours 3 Hg at 2.44–3.43 Å
Br ×1 at 0.2783 0.6713 0.2537; neighbours 1 Zn at 2.44 Å, 3 Hg at 2.98–3.18 Å
Br ×1 at 0.7244 0.3352 0.7465; neighbours 1 Zn at 2.45 Å, 3 Hg at 2.99–3.17 Å
Volume 267.1 Å³ per formula unit, formation energy -3.94 eV per formula unit

---

### Hg3TeBr4
Space group Pbca (No. 61), 64 atoms in the conventional cell
Cell: a = 12.214 Å, b = 12.428 Å, c = 12.813 Å
Hg ×8 at 0.0964 0.0962 0.6824; neighbours 4 Br at 2.53–3.35 Å, 1 Te at 2.66 Å
Hg ×8 at 0.8238 0.3142 0.7343; neighbours 4 Br at 2.53–3.31 Å, 1 Te at 2.67 Å
Hg ×8 at 0.7309 0.0831 0.5151; neighbours 5 Br at 2.49–3.34 Å, 1 Te at 2.66 Å
Te ×8 at 0.9141 0.0982 0.4041; neighbours 3 Hg at 2.66 Å
Br ×8 at 0.8277 0.0929 0.7328; neighbours 4 Hg at 2.75–3.35 Å
Br ×8 at 0.5477 0.0891 0.6002; neighbours 2 Hg at 2.49–2.85 Å
Br ×8 at 0.0874 0.2009 0.1754; neighbours 4 Hg at 2.53–3.34 Å
Br ×8 at 0.2580 0.1617 0.4515; neighbours 3 Hg at 2.53–3.22 Å
Volume 243.1 Å³ per formula unit, formation energy -4.03 eV per formula unit

---

### Hg2TeBr3
Space group P2_1/c (No. 14), 24 atoms in the conventional cell
Cell: a = 7.415 Å, b = 9.991 Å, c = 11.448 Å, β = 121.66 °
Hg ×4 at 0.5224 0.5431 0.8351; neighbours 4 Br at 2.57–3.24 Å, 1 Te at 2.68 Å
Hg ×4 at 0.9980 0.8092 0.9972; neighbours 3 Br at 2.66–2.75 Å, 1 Te at 2.68 Å
Te ×4 at 0.9113 0.9312 0.3755; neighbours 2 Hg at 2.68 Å, 1 Te at 2.80 Å
Br ×4 at 0.7387 0.5039 0.4918; neighbours 3 Hg at 2.66–3.22 Å
Br ×4 at 0.6673 0.8419 0.6364; neighbours 2 Hg at 2.57–3.24 Å
Br ×4 at 0.2538 0.7581 0.2734; neighbours 2 Hg at 2.63–2.75 Å
Volume 180.5 Å³ per formula unit, formation energy -2.89 eV per formula unit

---

### HoBr2
Space group P4_2/mnm (No. 136), 6 atoms in the conventional cell
Cell: a = 6.834 Å, c = 4.459 Å
Ho ×2 at 0.0000 0.0000 0.0000; neighbours 6 Br at 2.92 Å
Br ×4 at 0.3025 0.3025 0.0000; neighbours 3 Ho at 2.92 Å
Volume 104.1 Å³ per formula unit, formation energy -5.56 eV per formula unit
Same arrangement of atoms: MnF2, ScI2, HfO2, YbBr2

---

### Ho5IrBr9
Space group I4_1/a (No. 88), 240 atoms in the conventional cell, origin choice 2
Cell: a = 12.609 Å, c = 44.751 Å
Ho ×16 at 0.9466 0.0808 0.1604; neighbours 3 Br at 2.92–2.96 Å
Ho ×16 at 0.6759 0.2031 0.1555; neighbours 5 Br at 2.83–3.09 Å
Ho ×16 at 0.7618 0.4765 0.1538; neighbours 5 Br at 2.86–2.93 Å
Ho ×16 at 0.6518 0.7020 0.2163; neighbours 6 Br at 2.71–2.87 Å
Ho ×16 at 0.8575 0.2960 0.2117; neighbours 5 Br at 2.83–3.08 Å
Ir ×16 at 0.8748 0.2892 0.1510; neighbours 3 Ir at 3.30 Å
Br ×16 at 0.7547 0.4993 0.2179; neighbours 3 Ho at 2.87–2.89 Å
Br ×16 at 0.6516 0.6805 0.1560; neighbours 2 Ho at 2.71–2.93 Å
Br ×16 at 0.9506 0.0957 0.2263; neighbours 3 Ho at 2.85–2.96 Å
Br ×16 at 0.7338 0.9837 0.1585; neighbours 3 Ho at 2.86–2.95 Å
Br ×16 at 0.5510 0.3899 0.1577; neighbours 3 Ho at 2.83–3.09 Å
Br ×16 at 0.6589 0.1949 0.2196; neighbours 3 Ho at 2.83–3.08 Å
Br ×16 at 0.0605 0.8800 0.1571; neighbours 3 Ho at 2.87–2.92 Å
Br ×16 at 0.5469 0.8938 0.2189; neighbours 2 Ho at 2.76–2.78 Å
Br ×16 at 0.8443 0.8064 0.2209; neighbours 2 Ho at 2.77–2.81 Å
Volume 444.7 Å³ per formula unit, formation energy -28.29 eV per formula unit
Same arrangement of atoms: Sc5RuCl9, Sc5IrCl9, Tb5IrBr9, Y5RuBr9

---

### HoBrO
Space group Pmmn (No. 59), 6 atoms in the conventional cell, origin choice 2
Cell: a = 3.811 Å, b = 4.135 Å, c = 8.977 Å
Ho ×2 at 0.2500 0.2500 0.6160; neighbours 4 O at 2.22–2.29 Å, 2 Br at 2.80 Å
Br ×2 at 0.7500 0.2500 0.8442; neighbours 2 Ho at 2.80 Å
O ×2 at 0.7500 0.2500 0.4744; neighbours 4 Ho at 2.22–2.29 Å
Volume 70.7 Å³ per formula unit, formation energy -9.52 eV per formula unit

* * *

# Relaxed crystal structures (±0.05 eV/atom)

### Br2
Space group Immm (No. 71), 2 atoms in the conventional cell
Cell: a = 2.551 Å, b = 3.401 Å, c = 6.717 Å
Br ×2; neighbours 2 Br at 2.55 Å
Volume 58.3 Å³ per formula unit, formation energy 0.231 eV/atom

### Sr2CuMnSO3
Space group P4/nmm (No. 129), 16 atoms in the conventional cell
Cell: a = 3.824 Å, c = 15.876 Å
Sr ×2; neighbours 4 O at 2.51 Å, 4 S at 3.07 Å
Sr ×2; neighbours 9 O at 2.44–2.81 Å
Mn ×2; neighbours 5 O at 1.93–2.00 Å
Cu ×2; neighbours 4 S at 2.40 Å
S ×2; neighbours 4 Cu at 2.40 Å, 4 Sr at 3.07 Å
O ×4; neighbours 2 Mn at 1.93 Å, 4 Sr at 2.51–2.81 Å
O ×2; neighbours 1 Mn at 2.00 Å, 5 Sr at 2.44–2.71 Å
Volume 116.1 Å³ per formula unit, formation energy −2.270 eV/atom
Same arrangement of atoms: Sr2CuFeSO3, Sr2CuGaSO3, Sr2CuCrSO3

### Tl4SnSe3
Space group Cc (No. 9), 32 atoms in the conventional cell
Cell: a = 14.884 Å, b = 8.651 Å, c = 8.229 Å, β = 121.92 °
Tl ×4; neighbours 5 Se at 3.03–3.56 Å
Tl ×4; neighbours 5 Se at 3.00–3.38 Å
Tl ×4; neighbours 5 Se at 3.01–3.60 Å
Tl ×4; neighbours 4 Se at 2.98–3.67 Å
Sn ×4; neighbours 4 Se at 2.67–3.48 Å
Se ×4; neighbours 1 Sn at 2.67 Å, 7 Tl at 3.27–3.60 Å
Se ×4; neighbours 1 Sn at 2.76 Å, 6 Tl at 2.98–3.67 Å
Se ×4; neighbours 2 Sn at 2.74–3.48 Å, 6 Tl at 3.00–3.56 Å
Volume 224.8 Å³ per formula unit, formation energy −0.357 eV/atom

### Hf2Au
Space group I4/mmm (No. 139), 6 atoms in the conventional cell
Cell: a = 3.227 Å, c = 11.540 Å
Hf ×4; neighbours 4 Au at 2.94 Å, 9 Hf at 3.07–3.72 Å
Au ×2; neighbours 8 Hf at 2.94 Å, 4 Au at 3.23 Å
Volume 60.1 Å³ per formula unit, formation energy −0.445 eV/atom
Same arrangement of atoms: Hf2Cd, Zr2Ag

### Ga12OF36
Space group Imm2 (No. 44), 98 atoms in the conventional cell
Cell: a = 7.169 Å, b = 14.516 Å, c = 12.284 Å
Ga ×4; neighbours 6 F at 1.88 Å
Ga ×4; neighbours 6 F at 1.88 Å
Ga ×8; neighbours 6 F at 1.88 Å
Ga ×8; neighbours 6 F at 1.88 Å
O ×2
F ×2; neighbours 2 Ga at 1.88 Å
F ×2; neighbours 2 Ga at 1.88 Å
F ×4; neighbours 2 Ga at 1.88 Å
F ×8; neighbours 2 Ga at 1.88 Å
F ×8; neighbours 2 Ga at 1.88 Å
F ×8; neighbours 2 Ga at 1.88 Å
F ×8; neighbours 2 Ga at 1.88 Å
F ×4; neighbours 2 Ga at 1.88 Å
F ×4; neighbours 2 Ga at 1.88 Å
F ×8; neighbours 2 Ga at 1.88 Å
F ×4; neighbours 2 Ga at 1.88 Å
F ×4; neighbours 2 Ga at 1.88 Å
F ×4; neighbours 2 Ga at 1.88 Å
F ×4; neighbours 2 Ga at 1.88 Å
Volume 639.1 Å³ per formula unit, formation energy −2.818 eV/atom

### Mn2TeO6
Space group P4_2/mnm (No. 136), 18 atoms in the conventional cell
Cell: a = 4.697 Å, c = 8.774 Å
Mn ×4; neighbours 6 O at 1.93–2.09 Å
Te ×2; neighbours 6 O at 1.90–1.99 Å
O ×4; neighbours 2 Mn at 1.97 Å, 1 Te at 1.99 Å
O ×8; neighbours 1 Te at 1.90 Å, 2 Mn at 1.93–2.09 Å
Volume 96.8 Å³ per formula unit, formation energy −1.659 eV/atom
Same arrangement of atoms: Cr2TeO6, Li2TiF6, Sr2CaI6, Cr2ReO6

### RbBiF3
Space group P4/nmm (No. 129), 10 atoms in the conventional cell
Cell: a = 4.244 Å, c = 13.346 Å
Rb ×2; neighbours 4 F at 2.67 Å
Bi ×2; neighbours 8 F at 2.44–2.58 Å
F ×4; neighbours 2 Bi at 2.44 Å, 2 Rb at 2.67 Å
F ×2; neighbours 4 Bi at 2.58 Å
Volume 120.2 Å³ per formula unit, formation energy −2.048 eV/atom

### Li2FeP2O7
Space group P2_1/c (No. 14), 48 atoms in the conventional cell
Cell: a = 8.235 Å, b = 5.030 Å, c = 14.265 Å, β = 117.71 °
Li ×4; neighbours 5 O at 2.01–2.32 Å
Li ×4; neighbours 4 O at 1.85–1.95 Å
Fe ×4; neighbours 5 O at 1.97–2.27 Å
P ×4; neighbours 4 O at 1.51–1.61 Å
P ×4; neighbours 4 O at 1.50–1.60 Å
O ×4; neighbours 1 P at 1.52 Å, 1 Li at 1.85 Å, 1 Fe at 2.08 Å
O ×4; neighbours 1 P at 1.51 Å, 1 Fe at 2.10 Å, 1 Li at 2.20 Å
O ×4; neighbours 1 P at 1.50 Å, 2 Li at 2.01–2.16 Å
O ×4; neighbours 1 P at 1.52 Å, 2 Li at 1.89–2.32 Å, 1 Fe at 2.27 Å
O ×4; neighbours 2 P at 1.60 Å
O ×4; neighbours 1 P at 1.51 Å, 1 Fe at 1.97 Å, 1 Li at 2.11 Å
O ×4; neighbours 1 P at 1.54 Å, 2 Li at 1.93–1.95 Å, 1 Fe at 2.08 Å
Volume 130.8 Å³ per formula unit, formation energy −2.448 eV/atom